Crystal structure (calculated, ±0.03 eV per atom)

### Na8MgHf3Si4P2O24
Space group P1 (No. 1), 126 atoms in the conventional cell
Cell: a = 9.055 Å, b = 9.059 Å, c = 21.964 Å, α = 89.96 °, β = 89.72 °, γ = 60.04 °
Na: neighbours 6 to 8 O at 2.28–3.01 Å
Hf: neighbours 6 O at 1.95–2.21 Å
Mg: neighbours 6 O at 1.97–2.40 Å
Si: neighbours 4 O at 1.58–1.65 Å
P: neighbours 4 O at 1.51–1.57 Å
O: neighbours 0 to 1 P at 1.51–1.57 Å, 0 to 1 Mg at 1.97–2.40 Å, 0 to 3 Na at 2.28–3.01 Å, 0 to 1 Hf at 1.95–2.21 Å, 0 to 1 Si at 1.58–1.65 Å
Volume 520.3 Å³ per formula unit, formation energy -125.80 eV per formula unit